# Relaxed crystal structures (computed, from a machine-learned potential, ±0.7 kcal/mol per atom)

Li3Mn3Fe2O10
Space group P-1 (No. 2), 18 atoms in the conventional cell
Cell: a = 4.990 Å, b = 5.037 Å, c = 7.765 Å, α = 72.06 °, β = 71.95 °, γ = 81.49 °
Li ×2 at 0.2125 0.4870 0.5820
Li ×1 at 0.5000 0.0000 0.5000
Mn ×1 at 0.0000 0.5000 0.0000
Mn ×2 at 0.6928 0.0060 0.1030
Fe ×2 at 0.1150 0.0020 0.3159
O ×2 at 0.0298 0.7718 0.1272
O ×2 at 0.3590 0.2041 0.0508
O ×2 at 0.1209 0.2355 0.4670
O ×2 at 0.2079 0.7588 0.7797
O ×2 at 0.4780 0.7972 0.3261
Volume 176.2 Å³ per formula unit, formation energy -800 kcal/mol

Li3MnFe3O8
Space group C2/m (No. 12), 30 atoms in the conventional cell
Cell: a = 10.113 Å, b = 5.811 Å, c = 5.887 Å, β = 125.21 °
Li ×2 at 0.5000 0.0000 0.5000
Li ×4 at 0.2500 0.7500 0.5000
Mn ×2 at 0.0000 0.0000 0.0000
Fe ×4 at 0.7500 0.7500 0.0000
Fe ×2 at 0.0000 0.5000 0.0000
O ×4 at 0.2351 0.0000 0.2278
O ×4 at 0.2373 0.5000 0.2164
O ×8 at 0.4949 0.7408 0.2191
Volume 141.3 Å³ per formula unit, formation energy -654 kcal/mol

LiMnFeO4
Space group Imma (No. 74), 28 atoms in the conventional cell
Cell: a = 5.719 Å, b = 5.869 Å, c = 8.277 Å
Li ×4 at 0.0000 0.2500 0.8841
Mn ×4 at 0.7500 0.7500 0.7500
Fe ×4 at 0.5000 0.0000 0.0000
O ×8 at 0.2667 0.2500 0.0214
O ×8 at 0.0000 0.5320 0.7452
Volume 69.5 Å³ per formula unit, formation energy -315 kcal/mol

Li2MnFeO4
Space group I-4m2 (No. 119), 16 atoms in the conventional cell
Cell: a = 4.079 Å, c = 8.366 Å
Li ×2 at 0.0000 0.0000 0.5000
Li ×2 at 0.5000 0.0000 0.7500
Mn ×2 at 0.0000 0.5000 0.7500
Fe ×2 at 0.5000 0.5000 0.5000
O ×4 at 0.5000 0.5000 0.2630
O ×4 at 0.5000 0.0000 0.4797
Volume 69.6 Å³ per formula unit, formation energy -382 kcal/mol
Same arrangement of atoms: Li2NiCrO4, Li2CuNiO4, Li2CoCrO4, Li2CrTiO4